# Relaxed crystal structure (calculated, ±0.03 eV per atom)

Pr3IrI3
Space group I4_132 (No. 214), 56 atoms in the conventional cell
Cell: a = 12.269 Å
Pr ×24 at 0.6250 0.6055 0.8555; neighbours 4 I at 3.25–3.33 Å
Ir ×8 at 0.6250 0.6250 0.6250
I ×24 at 0.1250 0.6131 0.6369; neighbours 4 Pr at 3.25–3.33 Å
Volume 230.9 Å³ per formula unit, formation energy -9.00 eV per formula unit